Relaxed crystal structures (computed, from a machine-learned potential, ±0.03 eV/atom)

Cu3TbMn4O12
Space group Im-3 (No. 204), 40 atoms in the conventional cell
Cell: a = 7.226 Å
Tb ×2 at 0.5000 0.5000 0.5000; neighbours 12 O at 2.51 Å
Mn ×8 at 0.2500 0.2500 0.2500; neighbours 6 O at 1.91 Å
Cu ×6 at 0.0000 0.5000 0.0000; neighbours 4 O at 1.95 Å
O ×24 at 0.2977 0.0000 0.1787; neighbours 2 Mn at 1.91 Å, 1 Cu at 1.95 Å, 1 Tb at 2.51 Å
Volume 188.6 Å³ per formula unit, formation energy -1.875 eV/atom
Same arrangement of atoms: CaCu3Mo4O12, Cu3Mn4BiO12, Cu3DyMn4O12, Cu3PrMn4O12

---

AgPbSb3S6
Space group P1 (No. 1), 22 atoms in the conventional cell
Cell: a = 3.842 Å, b = 11.465 Å, c = 13.280 Å, α = 105.87 °, β = 90.29 °, γ = 94.33 °
Ag ×1 at 0.0319 0.7133 0.7093; neighbours 4 S at 2.50–2.59 Å
Ag ×1 at 0.1203 0.6659 0.1987; neighbours 4 S at 2.49–2.57 Å
Sb ×1 at 0.5081 0.6499 0.9324; neighbours 3 S at 2.38–2.54 Å
Sb ×1 at 0.2535 0.3995 0.5683; neighbours 3 S at 2.46–2.63 Å
Sb ×1 at 0.6985 0.2458 0.7651; neighbours 5 S at 2.43–2.83 Å
Sb ×1 at 0.1983 0.2124 0.2630; neighbours 5 S at 2.45–2.86 Å
Sb ×1 at 0.7238 0.3762 0.0830; neighbours 4 S at 2.47–2.92 Å
Sb ×1 at 0.6129 0.6644 0.4500; neighbours 3 S at 2.36–2.55 Å
Pb ×1 at 0.1448 0.0302 0.9009; neighbours 7 S at 2.79–3.30 Å
Pb ×1 at 0.6667 0.0253 0.4253; neighbours 6 S at 2.74–3.31 Å
S ×1 at 0.6460 0.0284 0.7467; neighbours 1 Sb at 2.43 Å, 2 Pb at 2.79–2.81 Å
S ×1 at 0.1576 0.0015 0.2732; neighbours 1 Sb at 2.45 Å, 2 Pb at 2.74 Å
S ×1 at 0.7957 0.4921 0.6945; neighbours 2 Sb at 2.52–2.63 Å, 1 Ag at 2.58 Å
S ×1 at 0.2387 0.4562 0.2141; neighbours 1 Ag at 2.54 Å, 2 Sb at 2.57–2.60 Å
S ×1 at 0.6897 0.1661 0.0980; neighbours 3 Sb at 2.47–2.86 Å, 2 Pb at 3.25–3.30 Å
S ×1 at 0.6464 0.7687 0.3193; neighbours 1 Sb at 2.36 Å, 2 Ag at 2.57 Å, 1 Pb at 2.89 Å
S ×1 at 0.5490 0.7987 0.8374; neighbours 1 Sb at 2.38 Å, 2 Ag at 2.56–2.59 Å, 2 Pb at 3.09–3.29 Å
S ×1 at 0.2021 0.2011 0.6067; neighbours 3 Sb at 2.46–2.83 Å, 2 Pb at 3.28–3.31 Å
S ×1 at 0.2123 0.2847 0.9112; neighbours 3 Sb at 2.67–2.92 Å, 1 Pb at 2.88 Å
S ×1 at 0.7292 0.2801 0.4042; neighbours 2 Sb at 2.61–2.68 Å, 1 Pb at 3.00 Å
S ×1 at 0.0364 0.7510 0.0477; neighbours 1 Ag at 2.49 Å, 2 Sb at 2.52–2.54 Å
S ×1 at 0.1382 0.7885 0.5511; neighbours 1 Ag at 2.50 Å, 2 Sb at 2.53–2.55 Å
Volume 280.4 Å³ per formula unit, formation energy -0.266 eV/atom

---

VSeO4
Space group P2_1/c (No. 14), 24 atoms in the conventional cell
Cell: a = 3.983 Å, b = 9.773 Å, c = 7.973 Å, β = 99.87 °
V ×4 at 0.0272 0.0036 0.3041; neighbours 6 O at 1.61–2.37 Å
Se ×4 at 0.1882 0.7896 0.0344; neighbours 3 O at 1.68–1.76 Å
O ×4 at 0.9825 0.8700 0.4953; neighbours 1 Se at 1.76 Å, 2 V at 2.03 Å
O ×4 at 0.8609 0.1641 0.1715; neighbours 1 Se at 1.68 Å, 1 V at 1.94 Å
O ×4 at 0.4317 0.9954 0.3052; neighbours 2 V at 1.61–2.37 Å
O ×4 at 0.8842 0.8830 0.1035; neighbours 1 Se at 1.68 Å, 1 V at 1.99 Å
Volume 76.4 Å³ per formula unit, formation energy -1.711 eV/atom